Crystal structures (computed, ±5 kJ/mol per atom)

### PtGeS
Space group Pca2_1 (No. 29), 12 atoms in the conventional cell
Cell: a = 5.842 Å, b = 5.883 Å, c = 5.818 Å
Ge ×4 at 0.8855 0.8692 0.6133; neighbours 1 S at 2.32 Å, 3 Pt at 2.44 Å
Pt ×4 at 0.4981 0.2515 0.9989; neighbours 3 Ge at 2.44 Å, 3 S at 2.44 Å
S ×4 at 0.1140 0.6361 0.3869; neighbours 1 Ge at 2.32 Å, 3 Pt at 2.44 Å
Volume 50.0 Å³ per formula unit, formation energy -189 kJ/mol

---

### Na4In3TaSi3S3O24
Space group P1 (No. 1), 114 atoms in the conventional cell
Cell: a = 8.844 Å, b = 8.853 Å, c = 22.692 Å, α = 89.39 °, β = 89.58 °, γ = 60.22 °
Na: neighbours 5 to 7 O at 2.19–3.02 Å
Ta: neighbours 6 O at 1.83–2.17 Å
In: neighbours 6 O at 1.99–2.44 Å
Si: neighbours 4 O at 1.57–1.67 Å
S: neighbours 4 O at 1.44–1.50 Å
O: neighbours 0 to 1 Si at 1.57–1.67 Å, 0 to 1 In at 1.99–2.44 Å, 0 to 3 Na at 2.19–3.02 Å, 0 to 1 S at 1.44–1.50 Å, 0 to 1 Ta at 1.83–2.17 Å
Volume 514.0 Å³ per formula unit, formation energy -8244 kJ/mol

---

### SrGaGeH
Space group P3m1 (No. 156), 4 atoms in the conventional cell
Cell: a = 4.202 Å, c = 4.934 Å
Sr ×1 at 0.3333 0.6667 0.0012; neighbours 3 H at 2.47 Å, 6 Ge at 3.24–3.69 Å
Ga ×1 at 0.6667 0.3333 0.5575; neighbours 1 H at 1.73 Å, 3 Ge at 2.50 Å
Ge ×1 at 0.0000 0.0000 0.4380; neighbours 3 Ga at 2.50 Å, 6 Sr at 3.24–3.69 Å
H ×1 at 0.6667 0.3333 0.9088; neighbours 1 Ga at 1.73 Å, 3 Sr at 2.47 Å
Volume 75.4 Å³ per formula unit, formation energy -213 kJ/mol

---

### ZnH3C4P2NO8
Space group P1 (No. 1), 38 atoms in the conventional cell
Cell: a = 8.105 Å, b = 8.167 Å, c = 9.377 Å, α = 67.11 °, β = 85.87 °, γ = 61.52 °
Zn ×1 at 0.1029 0.5900 0.9212; neighbours 3 O at 1.88–1.98 Å, 1 C at 2.07 Å
Zn ×1 at 0.5506 0.1020 0.4018; neighbours 3 O at 1.97–2.10 Å, 1 C at 2.17 Å
P ×1 at 0.6875 0.7232 0.7671; neighbours 4 O at 1.49–1.59 Å
P ×1 at 0.7611 0.3851 0.3023; neighbours 4 O at 1.48–1.70 Å
P ×1 at 0.2393 0.3187 0.7557; neighbours 4 O at 1.48–1.66 Å
P ×1 at 0.2002 0.5934 0.2583; neighbours 4 O at 1.49–1.58 Å
H ×1 at 0.5543 0.6689 0.9747; neighbours 1 O at 0.99 Å
H ×1 at 0.0497 0.6043 0.4564; neighbours 1 O at 1.00 Å
H ×1 at 0.8311 0.4939 0.6773; neighbours 1 O at 0.97 Å
H ×1 at 0.8560 0.5572 0.3661; neighbours 1 O at 0.98 Å
H ×1 at 0.3407 0.9914 0.8145; neighbours 1 O at 0.99 Å
H ×1 at 0.3967 0.7010 0.2193; neighbours 1 O at 0.98 Å
C ×1 at 0.1159 0.1591 0.3262; neighbours 1 O at 1.29 Å, 2 C at 1.34–1.41 Å
C ×1 at 0.1912 1.0000 0.4645; neighbours 2 C at 1.34–1.39 Å, 1 N at 1.34 Å
C ×1 at 0.6905 0.1128 0.9171; neighbours 2 C at 1.33–1.41 Å, 1 N at 1.35 Å
C ×1 at 0.5971 0.1975 0.7750; neighbours 1 O at 1.30 Å, 2 C at 1.33–1.42 Å
C ×1 at 0.1516 0.7817 0.7231; neighbours 1 N at 1.16 Å, 1 Zn at 2.07 Å
C ×1 at 0.3126 0.0582 0.3738; neighbours 2 C at 1.39–1.41 Å, 1 Zn at 2.17 Å
C ×1 at 0.7985 0.1055 0.7926; neighbours 2 C at 1.41 Å
C ×1 at 0.6608 0.0526 0.1988; neighbours 1 N at 1.16 Å
N ×1 at 0.1739 0.8787 0.6028; neighbours 2 C at 1.16–1.34 Å
N ×1 at 0.6852 0.0701 0.0711; neighbours 2 C at 1.16–1.35 Å
O ×1 at 0.8459 0.6616 0.8819; neighbours 1 P at 1.49 Å, 1 Zn at 1.90 Å
O ×1 at 0.9694 0.3108 0.2276; neighbours 1 C at 1.29 Å, 1 P at 1.70 Å
O ×1 at 0.4384 0.2953 0.6822; neighbours 1 C at 1.30 Å, 1 P at 1.66 Å
O ×1 at 0.3446 0.3812 0.3593; neighbours 1 P at 1.49 Å, 1 Zn at 1.98 Å
O ×1 at 0.2609 0.3210 0.9126; neighbours 1 P at 1.50 Å, 1 Zn at 1.98 Å
O ×1 at 0.1370 0.6325 0.0972; neighbours 1 P at 1.49 Å, 1 Zn at 1.88 Å
O ×1 at 0.6297 0.9140 0.6237; neighbours 1 P at 1.49 Å, 1 Zn at 1.97 Å
O ×1 at 0.7501 0.1985 0.3965; neighbours 1 P at 1.48 Å, 1 Zn at 2.10 Å
O ×1 at 0.5108 0.7527 0.8609; neighbours 1 H at 0.99 Å, 1 P at 1.59 Å
O ×1 at 0.6179 0.5515 0.1654; neighbours 1 P at 1.48 Å
O ×1 at 0.0815 0.5036 0.6384; neighbours 1 P at 1.48 Å
O ×1 at 0.0164 0.6610 0.3402; neighbours 1 H at 1.00 Å, 1 P at 1.58 Å
O ×1 at 0.7176 0.5420 0.7260; neighbours 1 H at 0.97 Å, 1 P at 1.58 Å
O ×1 at 0.8038 0.4653 0.4145; neighbours 1 H at 0.98 Å, 1 P at 1.57 Å
O ×1 at 0.2319 0.1296 0.7639; neighbours 1 H at 0.99 Å, 1 P at 1.55 Å
O ×1 at 0.2692 0.7475 0.2499; neighbours 1 H at 0.98 Å, 1 P at 1.58 Å
Volume 248.9 Å³ per formula unit, formation energy -1889 kJ/mol

---

### K3NaUC3O12
Space group Ama2 (No. 40), 80 atoms in the conventional cell
Cell: a = 8.201 Å, b = 15.820 Å, c = 9.133 Å
K ×4 at 0.0000 0.5000 0.7926; neighbours 10 O at 2.67–3.39 Å
K ×8 at 0.9997 0.3538 0.3541; neighbours 10 O at 2.67–3.39 Å
Na ×4 at 0.2500 0.3333 0.0002; neighbours 8 O at 2.29–2.85 Å
U ×4 at 0.2500 0.1667 0.5001; neighbours 8 O at 1.81–2.42 Å
C ×4 at 0.2500 0.3181 0.6740; neighbours 3 O at 1.25–1.30 Å
C ×4 at 0.2500 0.0040 0.6403; neighbours 3 O at 1.25–1.30 Å
C ×4 at 0.2500 0.1779 0.1861; neighbours 3 O at 1.25–1.30 Å
O ×8 at 0.0292 0.1667 0.5004; neighbours 1 U at 1.81 Å, 1 Na at 2.29 Å, 3 K at 3.26 Å
O ×4 at 0.2500 0.3186 0.5312; neighbours 1 C at 1.30 Å, 1 U at 2.42 Å, 2 K at 2.67 Å
O ×4 at 0.2500 0.0752 0.7125; neighbours 1 C at 1.30 Å, 1 U at 2.42 Å, 2 K at 2.67 Å
O ×4 at 0.2500 0.1063 0.2567; neighbours 1 C at 1.30 Å, 1 U at 2.42 Å, 2 K at 2.67 Å
O ×4 at 0.2500 0.2424 0.7305; neighbours 1 C at 1.30 Å, 1 U at 2.42 Å, 2 K at 2.79 Å, 1 Na at 2.85 Å
O ×4 at 0.2500 0.0136 0.4985; neighbours 1 C at 1.30 Å, 1 U at 2.42 Å, 2 K at 2.79 Å, 1 Na at 2.85 Å
O ×4 at 0.2500 0.2441 0.2715; neighbours 1 C at 1.30 Å, 1 U at 2.42 Å, 2 K at 2.79 Å, 1 Na at 2.85 Å
O ×4 at 0.2500 0.3837 0.7497; neighbours 1 C at 1.25 Å, 1 Na at 2.42 Å, 2 K at 2.78 Å
O ×4 at 0.2500 0.4334 0.2009; neighbours 1 C at 1.25 Å, 1 Na at 2.42 Å, 2 K at 2.78 Å
O ×4 at 0.2500 0.1830 0.0499; neighbours 1 C at 1.25 Å, 1 Na at 2.42 Å, 2 K at 2.78 Å
O ×4 at 0.7500 0.0034 0.9975; neighbours 6 K at 3.32–3.39 Å
Volume 296.2 Å³ per formula unit, formation energy -3904 kJ/mol

---

### LiAu3
Space group I4/mmm (No. 139), 8 atoms in the conventional cell
Cell: a = 3.928 Å, c = 8.183 Å
Li ×2 at 0.0000 0.0000 0.0000; neighbours 12 Au at 2.78–2.84 Å
Au ×4 at 0.0000 0.5000 0.2500; neighbours 8 Au at 2.78–2.84 Å, 4 Li at 2.84 Å
Au ×2 at 0.5000 0.5000 0.0000; neighbours 4 Li at 2.78 Å, 8 Au at 2.84 Å
Volume 63.1 Å³ per formula unit, formation energy -109 kJ/mol